Crystal structures (computed, from a machine-learned potential, ±0.03 eV per atom)

YZr6P9O36
Space group P-3c1 (No. 165), 104 atoms in the conventional cell
Cell: a = 8.838 Å, c = 22.406 Å
Y ×2 at 0.0000 0.0000 0.0000; neighbours 6 O at 2.31 Å
Zr ×4 at 0.3333 0.6667 0.0317; neighbours 6 O at 2.04–2.09 Å
Zr ×4 at 0.0000 0.0000 0.1486; neighbours 6 O at 1.98–2.21 Å
Zr ×4 at 0.3333 0.6667 0.3120; neighbours 6 O at 2.04–2.08 Å
P ×12 at 0.3743 0.3199 0.0785; neighbours 4 O at 1.51–1.57 Å
P ×6 at 0.2922 0.0000 0.2500; neighbours 4 O at 1.50–1.54 Å
O ×12 at 0.4607 0.3039 0.0221; neighbours 1 P at 1.52 Å, 1 Zr at 2.09 Å
O ×12 at 0.3628 0.4857 0.0793; neighbours 1 P at 1.52 Å, 1 Zr at 2.04 Å
O ×12 at 0.1828 0.1602 0.0772; neighbours 1 P at 1.57 Å, 1 Zr at 2.21 Å, 1 Y at 2.31 Å
O ×12 at 0.0285 0.2034 0.1952; neighbours 1 P at 1.54 Å, 1 Zr at 1.98 Å
O ×12 at 0.4646 0.3094 0.1342; neighbours 1 P at 1.51 Å, 1 Zr at 2.08 Å
O ×12 at 0.4688 0.1598 0.2413; neighbours 1 P at 1.50 Å, 1 Zr at 2.04 Å
Volume 757.8 Å³ per formula unit, formation energy -161.31 eV per formula unit

---

YbPO2
Space group P1 (No. 1), 16 atoms in the conventional cell
Cell: a = 6.214 Å, b = 6.400 Å, c = 6.417 Å, α = 96.57 °, β = 112.71 °, γ = 104.03 °
Yb ×1 at 0.6568 0.4571 0.5262; neighbours 8 O at 2.31–3.09 Å
Yb ×1 at 0.8597 0.2225 0.1556; neighbours 6 O at 2.25–2.78 Å
Yb ×1 at 0.2505 0.2711 0.7673; neighbours 6 O at 2.30–3.07 Å
Yb ×1 at 0.2686 0.7802 0.5763; neighbours 6 O at 2.39–2.64 Å
P ×1 at 0.6866 0.7351 0.0993; neighbours 2 O at 1.60–1.62 Å, 1 P at 2.32 Å
P ×1 at 0.7634 0.9725 0.6008; neighbours 2 O at 1.64 Å
P ×1 at 0.2176 0.0236 0.1507; neighbours 2 O at 1.59–1.61 Å, 1 P at 2.33 Å
P ×1 at 0.3128 0.6953 0.1158; neighbours 2 O at 1.58 Å, 2 P at 2.32 Å
O ×1 at 0.5729 0.5915 0.8358; neighbours 1 P at 1.62 Å, 3 Yb at 2.35–2.64 Å
O ×1 at 0.6525 0.0698 0.7716; neighbours 1 P at 1.64 Å, 4 Yb at 2.25–3.09 Å
O ×1 at 0.2475 0.5223 0.2570; neighbours 1 P at 1.58 Å, 3 Yb at 2.42–2.63 Å
O ×1 at 0.8487 0.1926 0.5054; neighbours 1 P at 1.65 Å, 3 Yb at 2.30–2.31 Å
O ×1 at 0.1304 0.5929 0.8486; neighbours 1 P at 1.59 Å, 3 Yb at 2.42–2.71 Å
O ×1 at 0.8160 0.5911 0.2649; neighbours 1 P at 1.60 Å, 3 Yb at 2.39–2.61 Å
O ×1 at 0.4392 0.1639 0.1077; neighbours 1 P at 1.59 Å, 3 Yb at 2.32–2.72 Å
O ×1 at 0.2767 0.1185 0.4170; neighbours 1 P at 1.61 Å, 4 Yb at 2.43–2.78 Å
Volume 55.5 Å³ per formula unit, formation energy -9.36 eV per formula unit

---

ZnP2O6
Space group Cc (No. 9), 72 atoms in the conventional cell
Cell: a = 7.636 Å, b = 7.602 Å, c = 16.247 Å, β = 92.15 °
Zn ×4 at 0.3664 0.6939 0.8813; neighbours 4 O at 1.91–1.96 Å
Zn ×4 at 0.4562 0.6022 0.0966; neighbours 4 O at 1.91–1.96 Å
P ×4 at 0.5454 0.0218 0.1241; neighbours 4 O at 1.47–1.60 Å
P ×4 at 0.7815 0.2110 0.3523; neighbours 4 O at 1.48–1.60 Å
P ×4 at 0.2672 0.0193 0.2410; neighbours 4 O at 1.48–1.59 Å
P ×4 at 0.5406 0.7270 0.4884; neighbours 4 O at 1.49–1.58 Å
O ×4 at 0.6065 0.7660 0.8869; neighbours 1 P at 1.48 Å, 1 Zn at 1.91 Å
O ×4 at 0.1357 0.9930 0.6723; neighbours 1 P at 1.48 Å, 1 Zn at 1.95 Å
O ×4 at 0.4805 0.8522 0.0906; neighbours 1 P at 1.48 Å, 1 Zn at 1.91 Å
O ×4 at 0.5038 0.4641 0.9982; neighbours 1 P at 1.49 Å, 1 Zn at 1.96 Å
O ×4 at 0.8375 0.0315 0.3302; neighbours 1 P at 1.48 Å, 1 Zn at 1.91 Å
O ×4 at 0.7352 0.0431 0.1411; neighbours 1 P at 1.47 Å, 1 Zn at 1.91 Å
O ×4 at 0.2355 0.8624 0.8113; neighbours 1 P at 1.48 Å, 1 Zn at 1.96 Å
O ×4 at 0.7235 0.2123 0.9775; neighbours 1 P at 1.49 Å, 1 Zn at 1.95 Å
O ×4 at 0.4222 0.8019 0.4143; neighbours 2 P at 1.58–1.60 Å
O ×4 at 0.3049 0.8245 0.2722; neighbours 2 P at 1.58 Å
O ×4 at 0.4672 0.1744 0.0658; neighbours 2 P at 1.58 Å
O ×4 at 0.4538 0.9296 0.7072; neighbours 2 P at 1.59 Å
Volume 117.8 Å³ per formula unit, formation energy -21.24 eV per formula unit

---

Zn2P3O16
Space group P1 (No. 1), 42 atoms in the conventional cell
Cell: a = 8.391 Å, b = 10.293 Å, c = 10.388 Å, α = 101.60 °, β = 96.53 °, γ = 112.43 °
Zn ×1 at 0.9729 0.0117 0.9985; neighbours 3 O at 1.91–1.96 Å
Zn ×1 at 0.5005 0.4861 0.5027; neighbours 4 O at 1.93–2.06 Å
Zn ×1 at 0.2292 0.4964 0.9406; neighbours 4 O at 1.87–2.09 Å
Zn ×1 at 0.7832 0.4928 0.0411; neighbours 4 O at 1.90–2.02 Å
P ×1 at 0.4975 0.5505 0.2109; neighbours 4 O at 1.48–1.59 Å
P ×1 at 0.5142 0.4336 0.7922; neighbours 4 O at 1.50–1.65 Å
P ×1 at 0.2515 0.2771 0.2266; neighbours 4 O at 1.48–1.62 Å
P ×1 at 0.7496 0.7109 0.7658; neighbours 4 O at 1.48–1.61 Å
P ×1 at 0.9461 0.2952 0.0902; neighbours 4 O at 1.50–1.64 Å
P ×1 at 0.0583 0.7087 0.9129; neighbours 4 O at 1.49–1.59 Å
O ×1 at 0.4022 0.6170 0.1258; neighbours 1 P at 1.55 Å, 1 Zn at 2.09 Å
O ×1 at 0.6370 0.3863 0.8681; neighbours 1 P at 1.51 Å, 1 Zn at 1.90 Å
O ×1 at 0.5100 0.5964 0.3573; neighbours 1 P at 1.48 Å, 1 Zn at 2.06 Å
O ×1 at 0.4916 0.3865 0.6427; neighbours 1 P at 1.50 Å, 1 Zn at 1.93 Å
O ×1 at 0.3441 0.4017 0.8398; neighbours 1 P at 1.50 Å, 1 Zn at 1.87 Å
O ×1 at 0.6678 0.5941 0.1604; neighbours 1 P at 1.52 Å, 1 Zn at 2.02 Å
O ×1 at 0.3950 0.3780 0.1565; neighbours 2 P at 1.59–1.62 Å
O ×1 at 0.6136 0.6137 0.8372; neighbours 2 P at 1.57–1.65 Å
O ×1 at 0.1876 0.1261 0.1386; neighbours 1 P at 1.49 Å, 1 Zn at 1.96 Å
O ×1 at 0.8110 0.8651 0.8444; neighbours 1 P at 1.49 Å, 1 Zn at 1.91 Å
O ×1 at 0.3330 0.3058 0.3694; neighbours 1 P at 1.48 Å, 1 Zn at 1.97 Å
O ×1 at 0.6781 0.6742 0.6196; neighbours 1 P at 1.48 Å, 1 Zn at 1.97 Å
O ×1 at 0.1039 0.3364 0.2200; neighbours 2 P at 1.58–1.64 Å
O ×1 at 0.9125 0.6644 0.7810; neighbours 2 P at 1.59–1.61 Å
O ×1 at 0.0364 0.3502 0.9817; neighbours 1 P at 1.51 Å, 1 Zn at 1.90 Å
O ×1 at 0.9721 0.6705 0.0269; neighbours 1 P at 1.50 Å, 1 Zn at 1.96 Å
O ×1 at 0.8399 0.3756 0.1423; neighbours 1 P at 1.50 Å, 1 Zn at 1.90 Å
O ×1 at 0.1867 0.6463 0.8792; neighbours 1 P at 1.49 Å, 1 Zn at 1.92 Å
O ×1 at 0.8483 0.1317 0.0520; neighbours 1 P at 1.51 Å, 1 Zn at 1.94 Å
O ×1 at 0.1470 0.8811 0.9376; neighbours 1 P at 1.59 Å
O ×1 at 0.7395 0.3972 0.4238; neighbours 1 O at 1.20 Å
O ×1 at 0.2688 0.5970 0.5759; neighbours 1 O at 1.21 Å
O ×1 at 0.0678 0.1230 0.8233
O ×1 at 0.9142 0.8843 0.1656
O ×1 at 0.9728 0.3256 0.6519; neighbours 1 O at 1.21 Å
O ×1 at 0.0561 0.7022 0.3491; neighbours 1 O at 1.21 Å
O ×1 at 0.4590 0.0650 0.0181; neighbours 1 O at 1.18 Å
O ×1 at 0.3747 0.9491 0.0310; neighbours 1 O at 1.18 Å
O ×1 at 0.6995 0.2686 0.3822; neighbours 1 O at 1.20 Å
O ×1 at 0.3181 0.7269 0.6184; neighbours 1 O at 1.21 Å
O ×1 at 0.0362 0.2802 0.5643; neighbours 1 O at 1.21 Å
O ×1 at 0.9729 0.7167 0.4343; neighbours 1 O at 1.21 Å
Volume 397.1 Å³ per formula unit, formation energy -29.15 eV per formula unit

---

Zn3P2O8
Space group P2_1/c (No. 14), 52 atoms in the conventional cell
Cell: a = 8.230 Å, b = 9.155 Å, c = 8.652 Å, β = 113.06 °
Zn ×4 at 0.5122 0.8895 0.3686; neighbours 4 O at 1.88–2.08 Å
Zn ×4 at 0.9158 0.2336 0.5307; neighbours 5 O at 1.93–2.23 Å
Zn ×4 at 0.7974 0.6113 0.5584; neighbours 5 O at 2.00–2.22 Å
P ×4 at 0.3604 0.8844 0.8231; neighbours 4 O at 1.52–1.56 Å
P ×4 at 0.1417 0.4405 0.8082; neighbours 4 O at 1.53 Å
O ×4 at 0.7514 0.3976 0.5710; neighbours 1 P at 1.54 Å, 2 Zn at 2.00–2.14 Å
O ×4 at 0.0276 0.9238 0.2988; neighbours 1 P at 1.54 Å, 2 Zn at 1.98–2.22 Å
O ×4 at 0.1058 0.1138 0.1292; neighbours 1 P at 1.54 Å, 2 Zn at 2.02–2.07 Å
O ×4 at 0.7189 0.2725 0.8163; neighbours 1 P at 1.52 Å, 1 Zn at 1.93 Å
O ×4 at 0.3716 0.4607 0.2650; neighbours 1 P at 1.52 Å, 1 Zn at 1.88 Å
O ×4 at 0.5457 0.6817 0.4262; neighbours 1 P at 1.56 Å, 2 Zn at 1.96–2.04 Å
O ×4 at 0.3377 0.4809 0.8982; neighbours 1 P at 1.54 Å, 2 Zn at 1.96–2.08 Å
O ×4 at 0.8973 0.6823 0.0912; neighbours 1 P at 1.53 Å, 2 Zn at 2.04–2.23 Å
Volume 150.0 Å³ per formula unit, formation energy -29.96 eV per formula unit

---

ZnP2O4
Space group Pmma (No. 51), 14 atoms in the conventional cell
Cell: a = 6.462 Å, b = 5.360 Å, c = 7.629 Å
Zn ×2 at 0.5000 0.5000 0.5000; neighbours 6 O at 1.97–2.19 Å
P ×2 at 0.2500 0.0000 0.3458; neighbours 2 O at 1.52 Å
P ×2 at 0.2500 0.5000 0.8629; neighbours 2 O at 1.51 Å
O ×4 at 0.2500 0.2310 0.4605; neighbours 1 P at 1.52 Å, 2 Zn at 2.19 Å
O ×4 at 0.4452 0.5000 0.7536; neighbours 1 P at 1.51 Å, 1 Zn at 1.97 Å
Volume 132.1 Å³ per formula unit, formation energy -11.88 eV per formula unit

---

Zn3P2O8
Space group P2_1/c (No. 14), 26 atoms in the conventional cell
Cell: a = 4.866 Å, b = 9.226 Å, c = 8.025 Å, β = 127.05 °
Zn ×4 at 0.8484 0.6297 0.8415; neighbours 5 O at 1.99–2.12 Å
Zn ×2 at 0.0000 0.0000 0.0000; neighbours 4 O at 2.04 Å
P ×4 at 0.6596 0.3169 0.6603; neighbours 4 O at 1.53–1.55 Å
O ×4 at 0.7878 0.1607 0.6959; neighbours 1 P at 1.53 Å, 1 Zn at 1.99 Å
O ×4 at 0.9166 0.4133 0.8482; neighbours 1 P at 1.53 Å, 2 Zn at 2.02–2.06 Å
O ×4 at 0.3120 0.3223 0.6265; neighbours 1 P at 1.54 Å, 2 Zn at 2.02–2.04 Å
O ×4 at 0.6170 0.3793 0.4672; neighbours 1 P at 1.55 Å, 2 Zn at 2.05–2.12 Å
Volume 143.8 Å³ per formula unit, formation energy -29.97 eV per formula unit

---

Zn3P2O12
Space group Pnma (No. 62), 68 atoms in the conventional cell
Cell: a = 10.876 Å, b = 17.323 Å, c = 4.838 Å
Zn ×8 at 0.6457 0.4947 0.8086; neighbours 4 O at 1.90–1.99 Å
Zn ×4 at 0.6515 0.7500 0.9431; neighbours 3 O at 1.90–2.04 Å
P ×8 at 0.6005 0.5953 0.3093; neighbours 4 O at 1.51–1.57 Å
O ×8 at 0.6546 0.6737 0.2237; neighbours 1 P at 1.54 Å, 1 Zn at 1.90 Å
O ×8 at 0.6077 0.5902 0.6226; neighbours 1 P at 1.52 Å, 1 Zn at 1.93 Å
O ×8 at 0.6847 0.5305 0.1860; neighbours 1 P at 1.57 Å, 2 Zn at 1.97 Å
O ×8 at 0.9717 0.5862 0.3050; neighbours 1 P at 1.51 Å, 1 Zn at 1.90 Å
O ×4 at 0.8622 0.7500 0.6031; neighbours 2 O at 1.27 Å
O ×4 at 0.5653 0.7500 0.5677; neighbours 1 Zn at 2.04 Å
O ×8 at 0.8163 0.6883 0.6980; neighbours 1 O at 1.27 Å
Volume 227.9 Å³ per formula unit, formation energy -24.59 eV per formula unit